Lowest-energy products of mixtures of solids, 0 K (calculated, from a machine-learned potential)

Np2S5 + OsS2: no products of lower energy found

CaO + Al2O3 = CaAl2O4
Formation energies (kJ/mol): CaO -635; Al2O3 -1685; CaAl2O4 -2349.
ΔE = 1×(-2349) − 1×(-635) − 1×(-1685) = -29 ± 11 kJ/mol

ZnI2 + CrI3: no products of lower energy found